## DyRhO3 polymorphs (calculated, ±3 kJ/mol)

1) Pnma, 56.4 Å³ per formula unit, energy above the lowest 0.0 kJ/mol
   Dy: 9 O at 2.22–3.22 Å
   Rh: 6 O at 2.03–2.06 Å
   O: 2 Rh at 2.05 Å, 3 Dy at 2.26–2.66 Å
   O: 2 Rh at 2.03 Å, 3 Dy at 2.22–3.22 Å
2) R3, 60.9 Å³ per formula unit, energy above the lowest 154.2 kJ/mol
   Dy: 9 O at 2.31–3.16 Å
   Rh: 6 O at 2.02 Å
   O: 2 Rh at 2.02 Å, 3 Dy at 2.31–3.16 Å